## Relaxed crystal structures (calculated, ±0.05 eV/atom)

W2HC9NO10
Space group C2 (No. 5), 92 atoms in the conventional cell
Cell: a = 14.972 Å, b = 6.681 Å, c = 14.569 Å, β = 103.50 °
H ×2 at 0.5000 0.1854 0.5000
H ×2 at 0.0000 0.3265 0.0000
W ×4 at 0.0632 0.8007 0.6134
W ×4 at 0.4350 0.7024 0.8888
C ×4 at 0.1672 0.9152 0.5561
C ×4 at 0.3354 0.5814 0.9497
C ×4 at 0.4994 0.5758 0.6038
C ×4 at 0.4951 0.4284 0.8926
C ×4 at 0.1241 0.5186 0.6132
C ×4 at 0.3728 0.9789 0.8859
C ×4 at 0.4529 0.1832 0.6613
C ×4 at 0.0359 0.3165 0.8324
C ×4 at 0.3576 0.6532 0.7625
N ×4 at 0.1319 0.8482 0.7341
O ×4 at 0.1565 0.3664 0.6103
O ×4 at 0.3363 0.1299 0.8811
O ×4 at 0.4646 0.7284 0.5975
O ×4 at 0.0286 0.7737 0.8918
O ×4 at 0.1765 0.8697 0.8095
O ×4 at 0.3108 0.6314 0.6868
O ×4 at 0.2249 0.9790 0.5265
O ×4 at 0.2796 0.5124 0.9814
O ×4 at 0.3913 0.1234 0.6852
O ×4 at 0.0918 0.3772 0.7972
Volume 354.3 Å³ per formula unit, formation energy -0.624 eV/atom

---

YH9C5N2O8
Space group C2 (No. 5), 50 atoms in the conventional cell
Cell: a = 11.263 Å, b = 7.003 Å, c = 6.492 Å, β = 108.95 °
Y ×2 at 0.5000 0.5532 0.0000
H ×4 at 0.7210 0.1285 0.5986
H ×4 at 0.6260 0.9314 0.4750
H ×4 at 0.6903 0.9206 0.8884
H ×4 at 0.5134 0.0926 0.1832
H ×2 at 0.5000 0.4696 0.5000
C ×4 at 0.7403 0.8499 0.0434
C ×4 at 0.5901 0.1701 0.3008
C ×2 at 0.5000 0.6251 0.5000
N ×4 at 0.6523 0.0692 0.4718
O ×4 at 0.4969 0.7097 0.6696
O ×4 at 0.6763 0.7402 0.1209
O ×4 at 0.6136 0.3394 0.2691
O ×4 at 0.8542 0.8827 0.1313
Volume 242.1 Å³ per formula unit, formation energy -1.100 eV/atom

---

ZnH9C4NO6
Space group Pnma (No. 62), 84 atoms in the conventional cell
Cell: a = 8.160 Å, b = 11.580 Å, c = 8.169 Å
Zn ×4 at 0.0000 0.0000 0.0000
H ×8 at 0.2879 0.9647 0.2137
H ×4 at 0.9832 0.2500 0.0720
H ×4 at 0.0822 0.2500 0.6527
H ×8 at 0.1416 0.1776 0.4853
H ×4 at 0.9052 0.2500 0.3391
H ×8 at 0.8469 0.1731 0.5183
C ×8 at 0.2184 0.0309 0.2794
C ×4 at 0.0088 0.2500 0.9404
C ×4 at 0.9072 0.2500 0.4717
N ×4 at 0.0797 0.2500 0.5272
O ×8 at 0.0955 0.0746 0.2123
O ×8 at 0.2685 0.0588 0.4205
O ×8 at 0.9765 0.8455 0.1315
Volume 193.0 Å³ per formula unit, formation energy -0.845 eV/atom

---

ZnH9C4NO6
Space group P2_1/c (No. 14), 84 atoms in the conventional cell
Cell: a = 8.131 Å, b = 8.214 Å, c = 13.820 Å, β = 123.09 °
Zn ×2 at 0.0000 0.0000 0.5000
Zn ×2 at 0.5000 0.0000 0.0000
H ×4 at 0.7509 0.2150 0.9646
H ×4 at 0.3220 0.2932 0.0320
H ×4 at 0.8185 0.4858 0.7453
H ×4 at 0.6214 0.4198 0.2755
H ×4 at 0.6879 0.3588 0.1847
H ×4 at 0.8513 0.1400 0.8274
H ×4 at 0.8957 0.5938 0.2355
H ×4 at 0.6504 0.6523 0.1834
H ×4 at 0.8311 0.8474 0.8344
C ×4 at 0.7513 0.2808 0.0336
C ×4 at 0.1943 0.2201 0.9706
C ×4 at 0.6926 0.5107 0.7519
C ×4 at 0.7810 0.5922 0.2530
N ×4 at 0.7319 0.4212 0.2602
O ×4 at 0.8650 0.3993 0.0797
O ×4 at 0.2197 0.0907 0.9328
O ×4 at 0.6358 0.2308 0.0617
O ×4 at 0.0270 0.2721 0.9416
O ×4 at 0.7194 0.5192 0.8500
O ×4 at 0.5272 0.9693 0.1594
Volume 193.3 Å³ per formula unit, formation energy -0.845 eV/atom